Lowest-energy products of mixtures of solids, 0 K (calculated, machine-learned potential)

OsTe2 + 2 Ba -> Os + 2 BaTe   -762 ± 18 kJ/mol
Al2Te3 + 7 PdTe -> 2 PdAl + 5 PdTe2   -105 ± 60 kJ/mol
Ce2Se3 + BeSe: no products of lower energy found

---

ZnS + Bi2S3: no products of lower energy found
PtS2 + OsS2: no products of lower energy found
BiF3 + GeF4: no products of lower energy found
SnBr2 + 2 TcBr4 ⟶ SnBr4 + 2 TcBr3   -45 ± 9 kJ/mol

---

TiBr4 + HBr: no products of lower energy found

3 XeF2 + 2 Ho = 3 Xe + 2 HoF3
Formation energies (kJ/mol): XeF2 -151.6; Ho 0.0; Xe 0.0; HoF3 -1703.2.
ΔE = 3×(0.0) + 2×(-1703.2) − 3×(-151.6) − 2×(0.0) ≈ -2952 ± 20 kJ/mol

NdN + Be3N2: no products of lower energy found